## Relaxed crystal structures (calculated, ±3 kJ/mol per atom)

FeOF
Space group Pm (No. 6), 18 atoms in the conventional cell
Cell: a = 4.642 Å, b = 3.020 Å, c = 13.873 Å, β = 90.44 °
Fe ×1 at 0.0006 0.5000 0.0055; neighbours 5 O at 1.93–1.98 Å, 1 F at 2.16 Å
Fe ×1 at 0.4924 0.0000 0.1465; neighbours 3 O at 1.83–1.87 Å, 3 F at 2.17–2.20 Å
Fe ×1 at 0.9899 0.5000 0.3394; neighbours 2 O at 1.90 Å, 4 F at 1.96–2.05 Å
Fe ×1 at 0.5656 0.0000 0.5050; neighbours 3 O at 1.89 Å, 3 F at 2.11 Å
Fe ×1 at 0.0051 0.5000 0.6695; neighbours 2 O at 1.84–1.92 Å, 4 F at 1.98–2.04 Å
Fe ×1 at 0.4324 0.0000 0.8363; neighbours 3 O at 1.81–1.94 Å, 3 F at 2.05–2.25 Å
O ×1 at 0.7890 0.0000 0.0605; neighbours 3 Fe at 1.83–1.96 Å
O ×1 at 0.2844 0.5000 0.1084; neighbours 3 Fe at 1.87–1.93 Å
O ×1 at 0.8203 0.0000 0.3989; neighbours 3 Fe at 1.90 Å
O ×1 at 0.7124 0.5000 0.5705; neighbours 3 Fe at 1.89–1.92 Å
O ×1 at 0.2942 0.5000 0.7611; neighbours 3 Fe at 1.84–1.94 Å
O ×1 at 0.1798 0.0000 0.9352; neighbours 3 Fe at 1.81–1.98 Å
F ×1 at 0.7095 0.5000 0.2331; neighbours 3 Fe at 1.96–2.17 Å
F ×1 at 0.2173 0.0000 0.2749; neighbours 3 Fe at 2.05–2.20 Å
F ×1 at 0.3203 0.5000 0.4367; neighbours 3 Fe at 2.04–2.11 Å
F ×1 at 0.2009 0.0000 0.5958; neighbours 3 Fe at 2.04–2.12 Å
F ×1 at 0.8018 0.0000 0.7321; neighbours 3 Fe at 1.98–2.25 Å
F ×1 at 0.6843 0.5000 0.8904; neighbours 3 Fe at 2.05–2.16 Å
Volume 32.4 Å³ per formula unit, formation energy -598 kJ/mol

---

Fe2OF2
Space group C2/c (No. 15), 60 atoms in the conventional cell
Cell: a = 9.254 Å, b = 5.306 Å, c = 14.011 Å, β = 91.08 °
Fe ×8 at 0.4919 0.4690 0.6470; neighbours 2 O at 1.94–1.99 Å, 4 F at 2.12–2.40 Å
Fe ×8 at 0.3619 0.9652 0.8109; neighbours 2 O at 2.00 Å, 4 F at 2.05–2.40 Å
Fe ×8 at 0.3484 0.9997 0.5202; neighbours 2 O at 1.95–2.15 Å, 4 F at 2.11–2.24 Å
O ×8 at 0.4860 0.1377 0.9100; neighbours 4 Fe at 1.94–2.15 Å
O ×4 at 0.5000 0.7267 0.7500; neighbours 4 Fe at 1.99 Å
F ×8 at 0.3248 0.3131 0.7453; neighbours 4 Fe at 2.05–2.40 Å
F ×8 at 0.3377 0.6677 0.9222; neighbours 4 Fe at 2.11–2.24 Å
F ×8 at 0.3089 0.6342 0.5791; neighbours 4 Fe at 2.12–2.40 Å
Volume 57.3 Å³ per formula unit, formation energy -951 kJ/mol

---

Fe5O3F7
Space group Pc (No. 7), 30 atoms in the conventional cell
Cell: a = 4.676 Å, b = 4.660 Å, c = 16.120 Å, β = 106.47 °
Fe ×2 at 0.9065 0.2501 0.9013; neighbours 2 O at 1.96–1.99 Å, 4 F at 2.05–2.21 Å
Fe ×2 at 0.1041 0.2451 0.0975; neighbours 2 O at 1.85–1.96 Å, 4 F at 2.00–2.08 Å
Fe ×2 at 0.2691 0.2068 0.2929; neighbours 2 O at 1.85–1.90 Å, 4 F at 1.98–2.09 Å
Fe ×2 at 0.5367 0.2917 0.4998; neighbours 1 O at 1.92 Å, 5 F at 2.07–2.12 Å
Fe ×2 at 0.6823 0.2139 0.7074; neighbours 2 O at 1.86 Å, 4 F at 2.00–2.15 Å
O ×2 at 0.3763 0.0538 0.1969; neighbours 3 Fe at 1.87–1.96 Å
O ×2 at 0.9799 0.0584 0.7987; neighbours 3 Fe at 1.85–1.99 Å
O ×2 at 0.8361 0.5774 0.5049; neighbours 3 Fe at 1.85–1.96 Å
F ×2 at 0.2323 0.0230 0.0072; neighbours 3 Fe at 2.01–2.21 Å
F ×2 at 0.5829 0.0592 0.3939; neighbours 3 Fe at 1.98–2.08 Å
F ×2 at 0.8056 0.0593 0.6066; neighbours 3 Fe at 2.01–2.12 Å
F ×2 at 0.2093 0.5588 0.8919; neighbours 3 Fe at 2.02–2.08 Å
F ×2 at 0.4192 0.5447 0.1083; neighbours 3 Fe at 2.00–2.12 Å
F ×2 at 0.5747 0.5373 0.2948; neighbours 3 Fe at 2.00–2.20 Å
F ×2 at 0.9852 0.5508 0.6978; neighbours 3 Fe at 2.06–2.15 Å
Volume 168.4 Å³ per formula unit, formation energy -3198 kJ/mol

---

Fe2OF3
Space group P2_1/c (No. 14), 24 atoms in the conventional cell
Cell: a = 5.523 Å, b = 4.618 Å, c = 10.646 Å, β = 97.80 °
Fe ×2 at 0.0000 0.0000 0.0000; neighbours 2 O at 1.93 Å, 4 F at 1.99–2.02 Å
Fe ×2 at 0.5000 0.0000 0.5000; neighbours 2 O at 1.92 Å, 4 F at 2.02 Å
Fe ×4 at 0.7400 0.9675 0.2325; neighbours 5 F at 1.98–2.24 Å, 1 O at 2.01 Å
O ×4 at 0.2652 0.2920 0.4404; neighbours 3 Fe at 1.92–2.01 Å
F ×4 at 0.5413 0.3156 0.1749; neighbours 3 Fe at 2.00–2.07 Å
F ×4 at 0.7617 0.2977 0.9178; neighbours 3 Fe at 2.02–2.24 Å
F ×4 at 0.0307 0.3042 0.6684; neighbours 3 Fe at 1.98–2.11 Å
Volume 67.3 Å³ per formula unit, formation energy -1282 kJ/mol

---

Fe10O11F9
Space group P1 (No. 1), 30 atoms in the conventional cell
Cell: a = 4.621 Å, b = 4.623 Å, c = 14.995 Å, α = 89.98 °, β = 89.91 °, γ = 86.74 °
Fe ×1 at 0.9865 0.9939 0.9983; neighbours 3 O at 1.89–1.96 Å, 3 F at 1.97–2.04 Å
Fe ×1 at 0.9941 0.9880 0.2039; neighbours 3 O at 1.87–1.96 Å, 3 F at 2.00–2.04 Å
Fe ×1 at 0.9454 0.0023 0.3987; neighbours 3 O at 1.86–1.90 Å, 3 F at 2.02–2.13 Å
Fe ×1 at 0.9878 0.9889 0.5927; neighbours 3 O at 1.88–1.90 Å, 3 F at 2.02–2.15 Å
Fe ×1 at 0.0176 0.9570 0.8052; neighbours 2 O at 1.84–1.87 Å, 4 F at 1.99–2.04 Å
Fe ×1 at 0.4933 0.4940 0.1005; neighbours 4 O at 1.85–1.87 Å, 2 F at 2.06–2.09 Å
Fe ×1 at 0.5315 0.5114 0.5041; neighbours 4 O at 1.91–1.98 Å, 2 F at 2.13–2.17 Å
Fe ×1 at 0.5315 0.5148 0.2940; neighbours 4 O at 1.91–1.99 Å, 2 F at 2.09–2.18 Å
Fe ×1 at 0.4813 0.5001 0.6948; neighbours 3 O at 1.87–1.93 Å, 3 F at 2.03–2.12 Å
Fe ×1 at 0.5196 0.5347 0.9073; neighbours 4 O at 1.91–1.96 Å, 2 F at 2.13–2.20 Å
O ×1 at 0.8027 0.8113 0.2973; neighbours 3 Fe at 1.87–1.91 Å
O ×1 at 0.7994 0.8098 0.4987; neighbours 3 Fe at 1.88–1.91 Å
O ×1 at 0.8140 0.8070 0.9013; neighbours 3 Fe at 1.87–1.91 Å
O ×1 at 0.3041 0.6972 0.0075; neighbours 3 Fe at 1.87–1.96 Å
O ×1 at 0.3049 0.6909 0.1929; neighbours 3 Fe at 1.85–1.99 Å
O ×1 at 0.2968 0.7008 0.6007; neighbours 3 Fe at 1.87–1.98 Å
O ×1 at 0.3197 0.6798 0.8012; neighbours 3 Fe at 1.84–1.94 Å
O ×1 at 0.6928 0.3064 0.0062; neighbours 3 Fe at 1.87–1.96 Å
O ×1 at 0.6947 0.3036 0.1916; neighbours 3 Fe at 1.85–1.96 Å
O ×1 at 0.6819 0.3206 0.3981; neighbours 3 Fe at 1.86–1.93 Å
O ×1 at 0.7031 0.3001 0.6041; neighbours 3 Fe at 1.90–1.94 Å
F ×1 at 0.8041 0.8046 0.1002; neighbours 3 Fe at 1.97–2.09 Å
F ×1 at 0.8056 0.7982 0.7028; neighbours 3 Fe at 1.99–2.10 Å
F ×1 at 0.2950 0.7181 0.3975; neighbours 3 Fe at 2.02–2.13 Å
F ×1 at 0.7166 0.2917 0.8005; neighbours 3 Fe at 2.02–2.13 Å
F ×1 at 0.1868 0.1871 0.0999; neighbours 3 Fe at 2.02–2.06 Å
F ×1 at 0.1938 0.2050 0.4970; neighbours 3 Fe at 2.02–2.17 Å
F ×1 at 0.1934 0.2046 0.2989; neighbours 3 Fe at 2.00–2.18 Å
F ×1 at 0.2068 0.1950 0.9004; neighbours 3 Fe at 2.03–2.20 Å
F ×1 at 0.1950 0.1829 0.7039; neighbours 3 Fe at 2.03–2.15 Å
Volume 319.9 Å³ per formula unit, formation energy -5768 kJ/mol

---

Fe4O3F5
Space group P1 (No. 1), 24 atoms in the conventional cell
Cell: a = 4.642 Å, b = 7.655 Å, c = 7.706 Å, α = 105.10 °, β = 90.67 °, γ = 90.45 °
Fe ×1 at 0.4621 0.6334 0.8806; neighbours 3 O at 1.87–1.98 Å, 3 F at 2.03–2.13 Å
Fe ×1 at 0.4937 0.8635 0.6129; neighbours 2 O at 1.88–1.97 Å, 4 F at 2.00–2.03 Å
Fe ×1 at 0.5617 0.3788 0.1334; neighbours 3 O at 1.88–1.91 Å, 3 F at 2.11–2.24 Å
Fe ×1 at 0.5314 0.1489 0.3987; neighbours 2 O at 1.86 Å, 4 F at 2.00–2.20 Å
Fe ×1 at 0.9922 0.7346 0.2142; neighbours 2 O at 1.86 Å, 4 F at 1.99–2.11 Å
Fe ×1 at 0.0132 0.5049 0.5050; neighbours 2 O at 1.95–1.98 Å, 4 F at 2.11–2.14 Å
Fe ×1 at 0.9515 0.2382 0.7593; neighbours 2 O at 1.86–1.88 Å, 4 F at 1.98–2.09 Å
Fe ×1 at 0.0081 0.0054 0.0056; neighbours 2 O at 1.95 Å, 4 F at 2.03–2.09 Å
O ×1 at 0.8015 0.2171 0.9754; neighbours 3 Fe at 1.86–1.95 Å
O ×1 at 0.6890 0.5972 0.0873; neighbours 3 Fe at 1.86–1.98 Å
O ×1 at 0.7059 0.3540 0.3582; neighbours 3 Fe at 1.86–1.98 Å
O ×1 at 0.6910 0.0877 0.5985; neighbours 3 Fe at 1.87–1.97 Å
O ×1 at 0.3159 0.6555 0.6500; neighbours 3 Fe at 1.88–1.95 Å
O ×1 at 0.1964 0.7842 0.0260; neighbours 3 Fe at 1.86–1.95 Å
F ×1 at 0.7925 0.4693 0.7340; neighbours 3 Fe at 1.98–2.13 Å
F ×1 at 0.7856 0.9729 0.2297; neighbours 3 Fe at 2.01–2.09 Å
F ×1 at 0.8059 0.7326 0.4562; neighbours 3 Fe at 2.00–2.11 Å
F ×1 at 0.7066 0.8451 0.8388; neighbours 3 Fe at 2.03–2.07 Å
F ×1 at 0.2891 0.9002 0.3950; neighbours 3 Fe at 2.00–2.20 Å
F ×1 at 0.3072 0.1626 0.1710; neighbours 3 Fe at 2.03–2.11 Å
F ×1 at 0.2895 0.3942 0.8968; neighbours 3 Fe at 2.03–2.24 Å
F ×1 at 0.2096 0.0273 0.7710; neighbours 3 Fe at 2.02–2.09 Å
F ×1 at 0.2060 0.5274 0.2614; neighbours 3 Fe at 1.99–2.14 Å
F ×1 at 0.1945 0.2650 0.5411; neighbours 3 Fe at 2.00–2.11 Å
Volume 132.2 Å³ per formula unit, formation energy -2499 kJ/mol

---

Fe6O7F5
Space group Cm (No. 8), 36 atoms in the conventional cell
Cell: a = 9.082 Å, b = 6.266 Å, c = 7.486 Å, β = 115.90 °
Fe ×2 at 0.3351 0.0000 0.8333; neighbours 4 O at 1.93–1.98 Å, 2 F at 2.05–2.11 Å
Fe ×2 at 0.6615 0.0000 0.6506; neighbours 3 O at 1.87–1.93 Å, 3 F at 1.98–2.05 Å
Fe ×2 at 0.3506 0.0000 0.3290; neighbours 3 O at 1.86–1.93 Å, 3 F at 1.99–2.06 Å
Fe ×2 at 0.6572 0.0000 0.1834; neighbours 5 O at 1.91–2.00 Å, 1 F at 2.29 Å
Fe ×2 at 0.0020 0.0000 0.4979; neighbours 4 O at 1.85 Å, 2 F at 2.14–2.16 Å
Fe ×2 at 0.9947 0.0000 0.0042; neighbours 2 O at 1.87 Å, 4 F at 1.98–2.05 Å
O ×4 at 0.6573 0.3068 0.6614; neighbours 3 Fe at 1.86–1.98 Å
O ×4 at 0.3445 0.3066 0.3403; neighbours 3 Fe at 1.85–2.00 Å
O ×2 at 0.5689 0.0000 0.3725; neighbours 3 Fe at 1.86–1.91 Å
O ×4 at 0.4971 0.2018 0.0005; neighbours 3 Fe at 1.87–1.96 Å
F ×2 at 0.1140 0.0000 0.2982; neighbours 3 Fe at 1.98–2.14 Å
F ×2 at 0.7620 0.0000 0.9554; neighbours 3 Fe at 1.98–2.29 Å
F ×2 at 0.4309 0.0000 0.6308; neighbours 3 Fe at 2.03–2.05 Å
F ×2 at 0.2298 0.0000 0.0346; neighbours 3 Fe at 1.99–2.11 Å
F ×2 at 0.8953 0.0000 0.7056; neighbours 3 Fe at 1.98–2.16 Å
Volume 191.6 Å³ per formula unit, formation energy -3331 kJ/mol

---

FeOF
Space group Pm (No. 6), 36 atoms in the conventional cell
Cell: a = 9.254 Å, b = 3.026 Å, c = 13.850 Å, β = 90.17 °
Fe ×1 at 0.9924 0.5000 0.9940; neighbours 1 O at 1.83 Å, 5 F at 1.98 Å
Fe ×1 at 0.5005 0.5000 0.9878; neighbours 3 O at 1.89–1.92 Å, 3 F at 2.05–2.08 Å
Fe ×1 at 0.7522 0.0000 0.8452; neighbours 3 O at 1.88–1.93 Å, 3 F at 2.05 Å
Fe ×1 at 0.2755 0.0000 0.8317; neighbours 3 O at 1.86–1.89 Å, 3 F at 2.10–2.17 Å
Fe ×1 at 0.0017 0.5000 0.6533; neighbours 3 O at 1.87–1.89 Å, 3 F at 2.11 Å
Fe ×1 at 0.4861 0.5000 0.6646; neighbours 3 O at 1.87–1.91 Å, 3 F at 2.06–2.12 Å
Fe ×1 at 0.2528 0.0000 0.5131; neighbours 3 O at 1.90 Å, 3 F at 2.06 Å
Fe ×1 at 0.7741 0.0000 0.4984; neighbours 3 O at 1.84–1.91 Å, 3 F at 2.12–2.13 Å
Fe ×1 at 0.9911 0.5000 0.3271; neighbours 5 O at 1.94–1.98 Å, 1 F at 2.13 Å
Fe ×1 at 0.4989 0.5000 0.3230; neighbours 3 O at 1.89 Å, 3 F at 2.07 Å
Fe ×1 at 0.7466 0.0000 0.1840; neighbours 3 O at 1.86 Å, 3 F at 2.13–2.21 Å
Fe ×1 at 0.2482 0.0000 0.1844; neighbours 3 O at 1.83–1.88 Å, 3 F at 2.16–2.18 Å
O ×1 at 0.5973 0.0000 0.9324; neighbours 3 Fe at 1.88–1.92 Å
O ×1 at 0.8525 0.5000 0.9005; neighbours 3 Fe at 1.83–1.93 Å
O ×1 at 0.3416 0.5000 0.9013; neighbours 3 Fe at 1.89 Å
O ×1 at 0.4085 0.0000 0.7313; neighbours 3 Fe at 1.86–1.91 Å
O ×1 at 0.1006 0.0000 0.6044; neighbours 3 Fe at 1.89 Å
O ×1 at 0.8449 0.5000 0.5682; neighbours 3 Fe at 1.87–1.91 Å
O ×1 at 0.3536 0.5000 0.5626; neighbours 3 Fe at 1.87–1.90 Å
O ×1 at 0.9000 0.0000 0.3961; neighbours 3 Fe at 1.84–1.98 Å
O ×1 at 0.5946 0.0000 0.2717; neighbours 3 Fe at 1.86–1.89 Å
O ×1 at 0.0943 0.0000 0.2666; neighbours 3 Fe at 1.83–1.98 Å
O ×1 at 0.8466 0.5000 0.2249; neighbours 3 Fe at 1.86–1.94 Å
O ×1 at 0.3474 0.5000 0.2314; neighbours 3 Fe at 1.88 Å
F ×1 at 0.0977 0.0000 0.9341; neighbours 3 Fe at 1.98–2.17 Å
F ×1 at 0.6603 0.5000 0.7639; neighbours 3 Fe at 2.07–2.12 Å
F ×1 at 0.1462 0.5000 0.7720; neighbours 3 Fe at 2.10–2.12 Å
F ×1 at 0.9025 0.0000 0.7365; neighbours 3 Fe at 2.05–2.11 Å
F ×1 at 0.6027 0.0000 0.6010; neighbours 3 Fe at 2.06–2.13 Å
F ×1 at 0.6414 0.5000 0.4385; neighbours 3 Fe at 2.07–2.12 Å
F ×1 at 0.1550 0.5000 0.4354; neighbours 3 Fe at 2.06–2.13 Å
F ×1 at 0.3960 0.0000 0.3994; neighbours 3 Fe at 2.06–2.08 Å
F ×1 at 0.6476 0.5000 0.0985; neighbours 3 Fe at 2.05–2.13 Å
F ×1 at 0.1472 0.5000 0.0932; neighbours 3 Fe at 1.98–2.18 Å
F ×1 at 0.9019 0.0000 0.0635; neighbours 3 Fe at 1.98–2.21 Å
F ×1 at 0.3997 0.0000 0.0660; neighbours 3 Fe at 2.08–2.16 Å
Volume 32.3 Å³ per formula unit, formation energy -603 kJ/mol